# Polymorphs of MnVO4 (computed, ±0.9 kcal/mol)

a) C2/c, 71.3 Å³ per formula unit, relative energy 2.0 kcal/mol
   Mn: 6 O at 1.91–2.23 Å
   V: 4 O at 1.67–1.77 Å
   O: 1 V at 1.67 Å, 1 Mn at 1.92 Å
   O: 1 V at 1.77 Å, 2 Mn at 1.91–2.23 Å
b) Imma, 63.1 Å³ per formula unit, relative energy 0.0 kcal/mol
   Mn: 6 O at 1.90–2.25 Å
   V: 6 O at 1.67–2.22 Å
   O: 1 V at 1.89 Å, 2 Mn at 1.90 Å
   O: 2 V at 1.67–2.22 Å, 1 Mn at 2.25 Å


# Polymorphs of MnXeSb3F23 (±18 kJ/mol)

A) P2_1/c, 438.3 Å³ per formula unit, relative energy 0.0 kJ/mol; a = 10.902 Å, b = 10.504 Å, c = 18.684 Å, β = 125.0 °
   Mn: 6 F at 2.07–2.11 Å
   Sb: 6 F at 1.84–1.93 Å
   Xe: 5 F at 1.81–1.84 Å
   F: 0 to 1 Xe at 1.81–1.84 Å, 0 to 1 Sb at 1.84–1.93 Å, 0 to 1 Mn at 2.07–2.11 Å
B) Pnma, 446.3 Å³ per formula unit, relative energy 2.2 kJ/mol; a = 10.120 Å, b = 15.609 Å, c = 11.302 Å
   Mn: 6 F at 2.07–2.11 Å
   Sb: 6 F at 1.85–1.93 Å
   Xe: 5 F at 1.81–1.85 Å
   F: 0 to 1 Xe at 1.81–1.85 Å, 0 to 1 Sb at 1.85–1.93 Å, 0 to 1 Mn at 2.07–2.11 Å


# Polymorphs of MnZn (±1.3 kJ/mol)

1) Pm-3m, 28.6 Å³ per formula unit, energy above the lowest 0.0 kJ/mol
   Mn: 8 Zn at 2.65 Å, 6 Mn at 3.06 Å
   Zn: 8 Mn at 2.65 Å
2) P-6m2, 29.2 Å³ per formula unit, energy above the lowest 17.4 kJ/mol
   Mn: 6 Zn at 2.72 Å, 6 Mn at 2.77 Å
   Zn: 6 Mn at 2.72 Å, 6 Zn at 2.77 Å


# Polymorphs of MnZn3 (±7 meV/atom)

1) P-6m2, 58.1 Å³ per formula unit, energy above the lowest 59 meV/atom; a = 2.773 Å, c = 8.731 Å
   Mn (0.333, 0.667, 0.500): 6 Zn at 2.69 Å, 6 Mn at 2.77 Å
   Zn (0.333, 0.667, 0.000): 12 Zn at 2.73–2.77 Å
   Zn (0.000, 0.000, 0.747): 3 Mn at 2.69 Å, 9 Zn at 2.73–2.77 Å

2) Pm-3m, 56.4 Å³ per formula unit, energy above the lowest 1 meV/atom; a = 3.835 Å
   Mn (0.500, 0.500, 0.500): 12 Zn at 2.71 Å
   Zn (0.500, 0.000, 0.000): 4 Mn at 2.71 Å, 8 Zn at 2.71 Å

3) P6_3/mmc, 57.0 Å³ per formula unit, energy above the lowest 0 meV/atom; a = 5.499 Å, c = 4.351 Å
   Mn (0.333, 0.667, 0.750): 12 Zn at 2.69–2.75 Å
   Zn (0.167, 0.334, 0.250): 4 Mn at 2.69–2.75 Å, 8 Zn at 2.70–2.76 Å

4) R-3m, 58.4 Å³ per formula unit, energy above the lowest 88 meV/atom; a = 2.759 Å, c = 26.591 Å
   Mn (0.000, 0.000, 0.000): 6 Zn at 2.70 Å, 6 Mn at 2.76 Å
   Zn (0.667, 0.333, 0.082): 3 Mn at 2.70 Å, 9 Zn at 2.76 Å
   Zn (0.333, 0.667, 0.167): 12 Zn at 2.76 Å


# Polymorphs of MnZnTe2

A) P-4m2, 119.7 Å³ per formula unit, energy above the lowest 0 meV/atom
   Mn: 4 Te at 2.73 Å
   Zn: 4 Te at 2.65 Å
   Te: 2 Zn at 2.65 Å, 2 Mn at 2.73 Å
B) R3m, 119.7 Å³ per formula unit, energy above the lowest 2 meV/atom
   Mn: 4 Te at 2.71–2.74 Å
   Zn: 4 Te at 2.64–2.66 Å
   Te: 3 Zn at 2.66 Å, 1 Mn at 2.74 Å
   Te: 1 Zn at 2.64 Å, 3 Mn at 2.71 Å


# Polymorphs of MnZr3F6 (±6 kJ/mol)

A) R32, 185.4 Å³ per formula unit, energy above the lowest 218.5 kJ/mol; a = 5.642 Å, c = 20.185 Å
   Zr (0.332, 0.333, 0.833): 2 F at 2.00 Å
   Mn (0.000, 0.000, 0.000): 6 F at 2.13 Å
   F (0.623, 0.954, 0.735): 1 Zr at 2.00 Å, 1 Mn at 2.13 Å

B) Cm, 131.7 Å³ per formula unit, energy above the lowest 0.0 kJ/mol; a = 7.905 Å, b = 7.003 Å, c = 4.768 Å, β = 93.6 °
   Zr (0.383, 0.000, 0.493): 5 F at 2.18 Å
   Zr (0.200, 0.218, 0.956): 6 F at 2.22–2.45 Å
   Mn (0.033, 0.000, 0.402): 5 F at 2.21–2.35 Å
   F (0.467, 0.791, 0.192): 3 Zr at 2.18–2.33 Å, 1 Mn at 2.32 Å
   F (0.421, 0.275, 0.703): 3 Zr at 2.18–2.45 Å, 1 Mn at 2.35 Å
   F (0.633, 0.000, 0.712): 3 Zr at 2.18–2.33 Å
   F (0.776, 0.000, 0.190): 1 Mn at 2.21 Å, 2 Zr at 2.33 Å